# Crystal structures (computed, from a machine-learned potential, ±0.03 eV/atom)

MgPrSe3
Space group P-1 (No. 2), 10 atoms in the conventional cell
Cell: a = 5.884 Å, b = 7.225 Å, c = 7.341 Å, α = 62.04 °, β = 82.83 °, γ = 66.26 °
Pr ×2 at 0.7825 0.1548 0.1929; neighbours 7 Se at 2.94–3.27 Å
Mg ×2 at 0.3367 0.3316 0.4982; neighbours 6 Se at 2.68–2.73 Å
Se ×2 at 0.5359 0.6037 0.2019; neighbours 2 Mg at 2.68–2.70 Å, 2 Pr at 2.99 Å
Se ×2 at 0.9835 0.6929 0.2055; neighbours 2 Mg at 2.68 Å, 2 Pr at 2.98–3.02 Å
Se ×2 at 0.2671 0.0774 0.3455; neighbours 2 Mg at 2.73 Å, 3 Pr at 2.94–3.27 Å
Volume 125.8 Å³ per formula unit, formation energy -1.489 eV/atom

---

MgPr2Se4
Space group P2_1/c (No. 14), 28 atoms in the conventional cell
Cell: a = 7.556 Å, b = 8.738 Å, c = 13.161 Å, β = 115.48 °
Pr ×4 at 0.9703 0.5017 0.8148; neighbours 7 Se at 2.92–3.15 Å
Pr ×4 at 0.2436 0.5961 0.5365; neighbours 7 Se at 2.91–3.19 Å
Mg ×4 at 0.6688 0.7056 0.9302; neighbours 4 Se at 2.46–2.60 Å
Se ×4 at 0.3961 0.6081 0.3639; neighbours 1 Mg at 2.47 Å, 3 Pr at 2.92–3.04 Å
Se ×4 at 0.8573 0.8337 0.8281; neighbours 1 Mg at 2.60 Å, 4 Pr at 3.05–3.19 Å
Se ×4 at 0.7253 0.4282 0.9512; neighbours 1 Mg at 2.46 Å, 3 Pr at 2.91–3.15 Å
Se ×4 at 0.9352 0.6787 0.6127; neighbours 1 Mg at 2.58 Å, 4 Pr at 2.97–3.03 Å
Volume 196.1 Å³ per formula unit, formation energy -1.851 eV/atom

---

MgPr2Se4
Space group Fd-3m (No. 227), 56 atoms in the conventional cell, origin choice 2
Cell: a = 11.856 Å
Pr ×16 at 0.7500 0.5000 0.2500; neighbours 6 Se at 2.94 Å
Mg ×8 at 0.3750 0.8750 0.8750; neighbours 4 Se at 2.61 Å
Se ×32 at 0.7521 0.7521 0.7521; neighbours 1 Mg at 2.61 Å, 3 Pr at 2.94 Å
Volume 208.3 Å³ per formula unit, formation energy -1.919 eV/atom


# Crystal structures (±1.2 kcal/mol per atom)

### MgPrSi2
Space group I4_1/amd (No. 141), 32 atoms in the conventional cell
Cell: a = 4.225 Å, c = 36.668 Å
Pr ×8; neighbours 10 Si at 3.10–3.23 Å, 4 Mg at 3.54 Å, 6 Pr at 4.08–4.22 Å
Mg ×8; neighbours 4 Si at 2.74 Å, 4 Mg at 2.99 Å, 4 Pr at 3.54 Å
Si ×8; neighbours 1 Si at 2.30 Å, 4 Mg at 2.74 Å, 4 Pr at 3.18 Å
Si ×8; neighbours 3 Si at 2.30–2.36 Å, 6 Pr at 3.10–3.23 Å
Volume 81.8 Å³ per formula unit, formation energy -55 kcal/mol

### MgPr2Si2
Space group P4/mbm (No. 127), 10 atoms in the conventional cell
Cell: a = 7.356 Å, c = 4.346 Å
Pr ×4; neighbours 6 Si at 3.05–3.11 Å, 4 Mg at 3.47 Å, 7 Pr at 3.73–4.35 Å
Mg ×2; neighbours 4 Si at 2.95 Å, 8 Pr at 3.47 Å
Si ×4; neighbours 1 Si at 2.40 Å, 2 Mg at 2.95 Å, 6 Pr at 3.05–3.11 Å
Volume 117.6 Å³ per formula unit, formation energy -86 kcal/mol

### Mg2PrSm
Space group Fm-3m (No. 225), 16 atoms in the conventional cell
Cell: a = 7.695 Å
Pr ×4; neighbours 8 Mg at 3.33 Å, 6 Sm at 3.85 Å
Sm ×4; neighbours 8 Mg at 3.33 Å, 6 Pr at 3.85 Å
Mg ×8; neighbours 4 Sm at 3.33 Å, 4 Pr at 3.33 Å
Volume 113.9 Å³ per formula unit, formation energy -11 kcal/mol